K2TbO3 polymorphs (calculated, ±7 meV/atom)

A) C2/c, 96.5 Å³ per formula unit, relative energy 0 meV/atom
   K: 6 O at 2.58–2.94 Å
   K: 6 O at 2.63 Å
   K: 6 O at 2.55–2.90 Å
   Tb: 6 O at 2.20 Å
   Tb: 6 O at 2.20 Å
   O: 2 Tb at 2.20 Å, 4 K at 2.55–2.82 Å
   O: 2 Tb at 2.20 Å, 4 K at 2.58–2.94 Å
   O: 2 Tb at 2.20 Å, 4 K at 2.58–2.94 Å
B) Cmc2_1, 110.5 Å³ per formula unit, relative energy 78 meV/atom
   K: 6 O at 2.65–3.07 Å
   Tb: 5 O at 1.96–2.17 Å
   O: 2 Tb at 2.15–2.17 Å, 4 K at 2.68–3.07 Å
   O: 1 Tb at 1.96 Å, 4 K at 2.65–2.83 Å

---

K2Tc polymorphs

a) P6/mmm, 88.4 Å³ per formula unit, energy above the lowest 0 meV/atom; a = 6.054 Å, c = 2.786 Å
   K (0.333, 0.667, 0.000): 11 K at 2.79–4.47 Å, 6 Tc at 3.76 Å
   Tc (0.000, 0.000, 0.500): 2 Tc at 2.79 Å, 12 K at 3.76 Å

b) P-62m, 89.9 Å³ per formula unit, energy above the lowest 20 meV/atom; a = 10.580 Å, c = 2.783 Å
   K (0.344, 0.000, 0.500): 8 K at 2.78–3.80 Å, 5 Tc at 3.64–3.74 Å
   K (0.677, 0.000, 0.000): 8 K at 2.78–3.80 Å, 4 Tc at 3.58–3.69 Å
   Tc (0.000, 0.000, 0.500): 2 Tc at 2.78 Å, 9 K at 3.64–3.69 Å
   Tc (0.333, 0.667, 0.000): 2 Tc at 2.78 Å, 9 K at 3.58–3.74 Å

---

K2TeBr6 polymorphs (±1.4 kcal/mol)

a) P4/mnc, 290.3 Å³ per formula unit, energy above the lowest 1.7 kcal/mol; a = 7.283 Å, c = 10.944 Å
   K (0.000, 0.500, 0.250): 12 Br at 3.39–4.17 Å
   Te (0.500, 0.500, 0.500): 6 Br at 2.69 Å
   Br (0.189, 0.301, 0.500): 1 Te at 2.69 Å, 4 K at 3.39–4.17 Å
   Br (0.000, 0.000, 0.246): 1 Te at 2.70 Å, 4 K at 3.64 Å

b) Fm-3m, 293.4 Å³ per formula unit, energy above the lowest 4.6 kcal/mol; a = 10.548 Å
   K (0.750, 0.250, 0.750): 12 Br at 3.73 Å
   Te (0.000, 0.500, 0.000): 6 Br at 2.68 Å
   Br (0.000, 0.000, 0.246): 1 Te at 2.68 Å, 4 K at 3.73 Å

c) P2_1/c, 292.2 Å³ per formula unit, energy above the lowest 0.0 kcal/mol; a = 7.317 Å, b = 7.658 Å, c = 12.678 Å, β = 124.6 °
   K (0.727, 0.928, 0.749): 9 Br at 3.28–4.10 Å
   Te (0.000, 0.500, 0.000): 6 Br at 2.69 Å
   Br (0.176, 0.493, 0.253): 1 Te at 2.69 Å, 3 K at 3.30–4.10 Å
   Br (0.340, 0.198, 0.541): 1 Te at 2.70 Å, 3 K at 3.28–3.55 Å
   Br (0.231, 0.706, 0.534): 1 Te at 2.70 Å, 3 K at 3.35–3.55 Å

---

K2ThP3Se9 polymorphs (±10 kJ/mol)

1) P-1, 416.7 Å³ per formula unit, energy above the lowest 12.6 kJ/mol; a = 10.194 Å, b = 10.427 Å, c = 16.479 Å, α = 90.4 °, β = 107.8 °, γ = 91.5 °
   K: 9 Se at 3.26–4.20 Å
   Th: 9 Se at 2.96–3.22 Å
   P: 3 Se at 2.12–2.25 Å, 1 P at 2.20–2.26 Å
   Se: 1 P at 2.12–2.25 Å, 0 to 2 Th at 2.96–3.22 Å, 1 to 4 K at 3.26–4.20 Å

2) P2_1/c, 403.3 Å³ per formula unit, energy above the lowest 0.0 kJ/mol; a = 10.168 Å, b = 7.795 Å, c = 22.345 Å, β = 114.4 °
   K: 8 to 9 Se at 3.23–3.76 Å
   Th: 9 Se at 3.01–3.23 Å
   P: 3 Se at 2.13–2.22 Å, 1 P at 2.21–2.23 Å
   Se: 1 P at 2.13–2.22 Å, 0 to 2 Th at 3.01–3.23 Å, 0 to 3 K at 3.23–3.76 Å

---

K2TiSi3O9 polymorphs (±7 meV/atom)

A) R3, 211.1 Å³ per formula unit, energy above the lowest 7 meV/atom; a = 9.981 Å, c = 14.681 Å
   K: 8 to 9 O at 2.71–3.32 Å
   Ti: 6 O at 1.94–1.97 Å
   Si: 4 O at 1.60–1.65 Å
   O: 1 to 2 Si at 1.60–1.65 Å, 0 to 1 Ti at 1.94–1.97 Å, 1 to 2 K at 2.71–3.32 Å

B) P6_3/m, 194.7 Å³ per formula unit, energy above the lowest 0 meV/atom; a = 6.733 Å, c = 9.915 Å
   K: 12 O at 2.76–3.39 Å
   Ti: 6 O at 1.94 Å
   Si: 4 O at 1.60–1.65 Å
   O: 1 to 2 Si at 1.60–1.65 Å, 0 to 1 Ti at 1.94 Å, 2 to 4 K at 2.76–3.39 Å

---

K2TlCl5O2 polymorphs

A) P2_1/c, 246.3 Å³ per formula unit, energy above the lowest 131 meV/atom
   K: 3 O at 2.87–3.52 Å, 6 to 7 Cl at 3.04–3.56 Å
   Tl: 6 Cl at 2.49–2.77 Å
   Cl: 1 to 2 Tl at 2.49–2.77 Å, 2 to 4 K at 3.04–3.56 Å
   O: 3 K at 2.87–3.52 Å

B) P2_1/c, 243.8 Å³ per formula unit, energy above the lowest 0 meV/atom
   K: 2 to 3 O at 2.64–2.90 Å, 6 to 8 Cl at 3.05–3.67 Å
   Tl: 6 Cl at 2.46–2.85 Å
   Cl: 1 to 2 Tl at 2.46–2.85 Å, 2 to 4 K at 3.05–3.67 Å, 0 to 1 O at 1.65 Å
   O: 0 to 1 Cl at 1.65 Å, 2 to 3 K at 2.64–2.90 Å